# Crystal structures (calculated, machine-learned potential, ±0.7 kcal/mol per atom)

### CrP4O11
Space group P2_1/c (No. 14), 64 atoms in the conventional cell
Cell: a = 5.151 Å, b = 22.713 Å, c = 7.384 Å, β = 106.38 °
Cr ×4 at 0.4807 0.8824 0.1329; neighbours 6 O at 2.03–2.46 Å
P ×4 at 0.1799 0.5735 0.1760; neighbours 4 O at 1.45–1.57 Å
P ×4 at 0.0705 0.1997 0.0087; neighbours 4 O at 1.47–1.61 Å
P ×4 at 0.2093 0.1799 0.4192; neighbours 4 O at 1.45–1.56 Å
P ×4 at 0.0414 0.9610 0.2803; neighbours 4 O at 1.47–1.61 Å
O ×4 at 0.4612 0.3360 0.0573; neighbours 1 P at 1.45 Å, 1 Cr at 2.46 Å
O ×4 at 0.4296 0.5802 0.3263; neighbours 1 P at 1.45 Å, 1 Cr at 2.36 Å
O ×4 at 0.2353 0.5516 0.9899; neighbours 2 P at 1.56–1.61 Å
O ×4 at 0.1857 0.9414 0.1460; neighbours 1 P at 1.47 Å, 1 Cr at 2.05 Å
O ×4 at 0.2018 0.8219 0.9995; neighbours 1 P at 1.47 Å, 1 Cr at 2.03 Å
O ×4 at 0.2541 0.1968 0.2250; neighbours 2 P at 1.56–1.61 Å
O ×4 at 0.2262 0.3247 0.3873; neighbours 1 P at 1.47 Å, 1 Cr at 2.04 Å
O ×4 at 0.2344 0.4409 0.2283; neighbours 1 P at 1.48 Å, 1 Cr at 2.03 Å
O ×4 at 0.0427 0.2692 0.9755; neighbours 2 P at 1.56–1.60 Å
O ×4 at 0.0169 0.6319 0.1216; neighbours 2 P at 1.56 Å
O ×4 at 0.0411 0.0318 0.2840; neighbours 2 P at 1.57–1.61 Å
Volume 207.2 Å³ per formula unit, formation energy -859 kcal/mol

### CrPO4
Space group Fdd2 (No. 43), 48 atoms in the conventional cell
Cell: a = 5.246 Å, b = 11.394 Å, c = 9.069 Å
Cr ×8 at 0.5000 0.5000 0.1798; neighbours 6 O at 1.90–2.16 Å
P ×8 at 0.5000 0.5000 0.8684; neighbours 4 O at 1.51–1.55 Å
O ×16 at 0.4562 0.6917 0.5275; neighbours 1 P at 1.51 Å, 1 Cr at 1.90 Å
O ×16 at 0.1121 0.4104 0.4799; neighbours 1 P at 1.55 Å, 2 Cr at 2.02–2.16 Å
Volume 67.8 Å³ per formula unit, formation energy -323 kcal/mol

### CrPO4
Space group Pbca (No. 61), 48 atoms in the conventional cell
Cell: a = 5.868 Å, b = 7.586 Å, c = 10.959 Å
Cr ×8 at 0.6117 0.8309 0.4342; neighbours 6 O at 1.88–2.12 Å
P ×8 at 0.8933 0.0513 0.6436; neighbours 4 O at 1.49–1.58 Å
O ×8 at 0.8226 0.5357 0.5577; neighbours 1 P at 1.58 Å, 2 Cr at 1.98–2.10 Å
O ×8 at 0.6806 0.9034 0.2697; neighbours 1 P at 1.49 Å, 1 Cr at 1.93 Å
O ×8 at 0.5130 0.8767 0.8565; neighbours 1 P at 1.50 Å, 1 Cr at 1.88 Å
O ×8 at 0.9687 0.7965 0.4202; neighbours 1 P at 1.57 Å, 2 Cr at 2.04–2.12 Å
Volume 61.0 Å³ per formula unit, formation energy -328 kcal/mol

### CrPO4
Space group P-1 (No. 2), 24 atoms in the conventional cell
Cell: a = 5.554 Å, b = 6.294 Å, c = 9.381 Å, α = 75.07 °, β = 75.84 °, γ = 81.55 °
Cr ×2 at 0.7430 0.3343 0.9413; neighbours 6 O at 1.90–2.13 Å
Cr ×2 at 0.1240 0.5908 0.6914; neighbours 6 O at 1.87–2.14 Å
P ×2 at 0.8206 0.7942 0.9770; neighbours 4 O at 1.49–1.55 Å
P ×2 at 0.7012 0.6468 0.6002; neighbours 4 O at 1.50–1.59 Å
O ×2 at 0.6250 0.6510 0.9656; neighbours 1 P at 1.55 Å, 2 Cr at 2.02–2.06 Å
O ×2 at 0.0715 0.7293 0.8762; neighbours 1 P at 1.55 Å, 2 Cr at 2.08–2.13 Å
O ×2 at 0.7371 0.0335 0.9398; neighbours 1 P at 1.49 Å, 1 Cr at 1.90 Å
O ×2 at 0.1179 0.2926 0.8654; neighbours 1 P at 1.54 Å, 2 Cr at 2.03–2.14 Å
O ×2 at 0.7841 0.4478 0.7279; neighbours 1 P at 1.59 Å, 2 Cr at 1.91–2.12 Å
O ×2 at 0.8946 0.8039 0.5930; neighbours 1 P at 1.54 Å, 1 Cr at 1.93 Å
O ×2 at 0.4325 0.7276 0.6527; neighbours 1 P at 1.51 Å, 1 Cr at 1.94 Å
O ×2 at 0.2580 0.4281 0.5443; neighbours 1 P at 1.50 Å, 1 Cr at 1.87 Å
Volume 76.5 Å³ per formula unit, formation energy -321 kcal/mol